Ternary oxides from GeO2 and oxides of the alkali metals (calculated, ±0.1 eV)

element: Li, Na, Rb, Cs
reaction: Li2O + GeO2 → Li2GeO3, Na2O + GeO2 → Na2GeO3, Rb2O + GeO2 → Rb2GeO3, Cs2O + GeO2 → Cs2GeO3
energy per formula unit of product (eV): -1.36, -2.19, -2.75, -2.63
change in volume (%): 22.5, 18.7, 14.2, 8.6

* * *

Ternary oxides from GeO2 and oxides of the alkali metals (±3 kcal/mol)

| element | reaction | reaction energy per formula unit formed (kcal/mol) |
| --- | --- | --- |
| Li | 2 Li2O + GeO2 -> Li4GeO4 | -46 |
| Na | 2 Na2O + GeO2 -> Na4GeO4 | -76 |
| K | 2 K2O + GeO2 -> K4GeO4 | -92 |
| Rb | 2 Rb2O + GeO2 -> Rb4GeO4 | -95 |
| Cs | 2 Cs2O + GeO2 -> Cs4GeO4 | -89 |

* * *

Ternary oxides from GeO2 and oxides of the alkali metals (±20 kJ/mol)

element  reaction                     energy per formula unit of product (kJ/mol)
Li       3 Li2O + 2 GeO2 -> Li6Ge2O7  -318
K        3 K2O + 2 GeO2 -> K6Ge2O7    -658
Rb       3 Rb2O + 2 GeO2 -> Rb6Ge2O7  -694
Cs       3 Cs2O + 2 GeO2 -> Cs6Ge2O7  -654

* * *

Ternary selenides from GeSe2 and selenides of the alkali metals (±4 kcal/mol)

{"element": "Na", "reaction": "Na2Se + GeSe2 → Na2GeSe3", "energy per formula unit of product (kcal/mol)": "-15", "change in volume (%)": "-0.1"}
{"element": "K", "reaction": "K2Se + GeSe2 → K2GeSe3", "energy per formula unit of product (kcal/mol)": "-29", "change in volume (%)": "-2.8"}
{"element": "Rb", "reaction": "Rb2Se + GeSe2 → Rb2GeSe3", "energy per formula unit of product (kcal/mol)": "-34", "change in volume (%)": "-2.2"}
{"element": "Cs", "reaction": "Cs2Se + GeSe2 → Cs2GeSe3", "energy per formula unit of product (kcal/mol)": "-38", "change in volume (%)": "6.4"}

* * *

Ternary oxides from HgO and oxides of the alkali metals (±0.08 eV)

element  reaction              reaction energy per formula unit formed (eV)  change in volume (%)
Li       Li2O + HgO = Li2HgO2  0.10                                          2.7
Na       Na2O + HgO = Na2HgO2  -1.06                                         3.5
K        K2O + HgO = K2HgO2    -1.64                                         9.0
Rb       Rb2O + HgO = Rb2HgO2  -1.76                                         10.7
Cs       Cs2O + HgO = Cs2HgO2  -1.66                                         7.9

* * *

Ternary oxides from MoO3 and oxides of the alkali metals (±18 kJ/mol)

element	reaction	energy per formula unit of product (kJ/mol)
Na	Na2O + 2 MoO3 → Na2Mo2O7	-342
K	K2O + 2 MoO3 → K2Mo2O7	-451
Rb	Rb2O + 2 MoO3 → Rb2Mo2O7	-465